Ca6Al6H2Si3O24 polymorphs (computed, machine-learned potential, ±7 meV/atom)

A) P1, 514.2 Å³ per formula unit, energy above the lowest 3 meV/atom
   Ca: 6 to 8 O at 2.10–3.13 Å
   Al: 4 O at 1.71–1.80 Å
   Si: 4 O at 1.60–1.67 Å
   H: 1 O at 0.95 Å
   O: 0 to 2 Si at 1.60–1.67 Å, 0 to 2 Al at 1.71–1.80 Å, 1 to 3 Ca at 2.10–3.13 Å, 0 to 1 O at 1.34–1.55 Å, 0 to 1 H at 0.95 Å

B) P1, 510.5 Å³ per formula unit, energy above the lowest 0 meV/atom
   Ca: 6 to 7 O at 2.21–3.13 Å
   Al: 4 O at 1.71–1.79 Å
   Si: 4 O at 1.60–1.66 Å
   H: 1 O at 0.95 Å
   O: 0 to 2 Si at 1.60–1.66 Å, 0 to 2 Al at 1.71–1.79 Å, 1 to 3 Ca at 2.21–3.13 Å, 0 to 1 H at 0.95 Å, 0 to 1 O at 1.55 Å


Ca8Mn5Ti3O24 polymorphs

A) Pm, 421.8 Å³ per formula unit, energy above the lowest 0 meV/atom; a = 10.568 Å, b = 14.986 Å, c = 10.655 Å, β = 90.0 °
   Ca: 10 to 12 O at 2.29–3.15 Å
   Ti: 6 O at 1.90–1.97 Å
   Mn: 6 O at 1.87–1.94 Å
   O: 0 to 2 Ti at 1.90–1.97 Å, 3 to 4 Ca at 2.29–3.15 Å, 0 to 2 Mn at 1.87–1.94 Å

B) P4/mmm, 427.8 Å³ per formula unit, energy above the lowest 54 meV/atom; a = 7.540 Å, c = 7.525 Å
   Ca: 12 O at 2.62–2.70 Å
   Ti: 6 O at 1.88–1.92 Å
   Mn: 6 O at 1.84–1.89 Å
   O: 0 to 2 Ti at 1.88–1.92 Å, 4 Ca at 2.62–2.70 Å, 0 to 2 Mn at 1.84–1.89 Å


Ca8Mn6Al2O21 polymorphs (±6 kcal/mol)

a) P1, 422.5 Å³ per formula unit, energy above the lowest 0.0 kcal/mol; a = 10.617 Å, b = 10.650 Å, c = 14.946 Å, α = 89.9 °, β = 89.7 °, γ = 89.9 °
   Ca: 7 to 12 O at 2.21–3.15 Å
   Mn: 4 to 6 O at 1.82–2.33 Å
   Al: 4 to 6 O at 1.71–2.23 Å
   O: 0 to 2 Mn at 1.82–2.33 Å, 2 to 4 Ca at 2.21–3.15 Å, 0 to 2 Al at 1.71–2.23 Å

b) P1, 436.5 Å³ per formula unit, energy above the lowest 46.5 kcal/mol; a = 7.207 Å, b = 7.355 Å, c = 8.235 Å, α = 90.0 °, β = 90.5 °, γ = 90.3 °
   Ca: 8 to 9 O at 2.23–3.14 Å
   Mn: 5 to 6 O at 1.77–2.61 Å
   Al: 4 O at 1.74–1.80 Å
   O: 1 to 2 Mn at 1.77–2.61 Å, 2 to 4 Ca at 2.23–3.14 Å, 0 to 1 Al at 1.74–1.80 Å